C chlorides (calculated, from a machine-learned potential, ±0.7 kcal/mol per atom of the compound)

compound,Cl per C,formation energy per C (kcal/mol),formation energy per Cl (kcal/mol)
CCl3,3.00,-26,-9
CCl4,4.00,-34,-8


Relaxed crystal structures (±0.05 eV per atom)

CH9ClN6
Space group P6_3/m (No. 176), 34 atoms in the conventional cell
Cell: a = 7.467 Å, c = 5.978 Å
H ×6 at 0.8407 0.6846 0.7500; neighbours 1 N at 1.02 Å
H ×12 at 0.1609 0.7191 0.6121; neighbours 1 N at 1.02 Å
C ×2 at 0.0000 0.0000 0.7500; neighbours 3 N at 1.33 Å
N ×6 at 0.9829 0.8141 0.7500; neighbours 1 H at 1.02 Å, 1 C at 1.33 Å, 1 N at 1.40 Å
N ×6 at 0.1631 0.8002 0.7500; neighbours 2 H at 1.02 Å, 1 N at 1.40 Å
Cl ×2 at 0.6667 0.3333 0.7500
Volume 144.3 Å³ per formula unit, formation energy -1.59 eV per formula unit

---

C2H8ClN
Space group P2_1/m (No. 11), 24 atoms in the conventional cell
Cell: a = 4.403 Å, b = 5.915 Å, c = 7.996 Å, β = 92.41 °
H ×2 at 0.4800 0.7500 0.5248; neighbours 1 N at 1.03 Å
H ×4 at 0.2021 0.3998 0.0593; neighbours 1 C at 1.09 Å
H ×2 at 0.5228 0.7500 0.0512; neighbours 1 C at 1.09 Å
H ×4 at 0.7569 0.8924 0.6271; neighbours 1 N at 1.03 Å
H ×4 at 0.7002 0.0997 0.2222; neighbours 1 C at 1.09 Å
C ×2 at 0.3464 0.2500 0.0615; neighbours 3 H at 1.09 Å, 1 C at 1.51 Å
C ×2 at 0.5571 0.2500 0.2159; neighbours 2 H at 1.09 Å, 1 N at 1.49 Å, 1 C at 1.51 Å
N ×2 at 0.3774 0.2500 0.3692; neighbours 3 H at 1.03 Å, 1 C at 1.49 Å
Cl ×2 at 0.1060 0.7500 0.3391
Volume 104.0 Å³ per formula unit, formation energy -4.64 eV per formula unit

---

C2H9Cl2N5
Space group P2_1/c (No. 14), 72 atoms in the conventional cell
Cell: a = 6.319 Å, b = 16.902 Å, c = 6.525 Å, β = 96.89 °
H ×4 at 0.4444 0.7125 0.8708; neighbours 1 N at 1.03 Å
H ×4 at 0.5337 0.9861 0.8049; neighbours 1 N at 1.01 Å
H ×4 at 0.2083 0.8010 0.7471; neighbours 1 N at 1.01 Å
H ×4 at 0.2873 0.5499 0.5527; neighbours 1 N at 1.02 Å
H ×4 at 0.0205 0.5698 0.7455; neighbours 1 N at 1.02 Å
H ×4 at 0.0580 0.2751 0.7885; neighbours 1 N at 1.01 Å
H ×4 at 0.2770 0.0391 0.5621; neighbours 1 N at 1.02 Å
H ×4 at 0.1396 0.1429 0.8829; neighbours 1 N at 1.02 Å
H ×4 at 0.6459 0.8783 0.5791; neighbours 1 N at 1.02 Å
C ×4 at 0.4514 0.5938 0.8198; neighbours 3 N at 1.31–1.37 Å
C ×4 at 0.1439 0.6823 0.7475; neighbours 3 N at 1.31–1.36 Å
N ×4 at 0.3483 0.6649 0.8250; neighbours 1 H at 1.03 Å, 2 C at 1.36 Å
N ×4 at 0.3855 0.5381 0.6856; neighbours 2 H at 1.01 Å, 1 C at 1.32 Å
N ×4 at 0.3791 0.0848 0.5449; neighbours 2 H at 1.02 Å, 1 C at 1.31 Å
N ×4 at 0.0966 0.7581 0.7181; neighbours 2 H at 1.01 Å, 1 C at 1.32 Å
N ×4 at 0.9986 0.6276 0.7055; neighbours 2 H at 1.02 Å, 1 C at 1.31 Å
Cl ×4 at 0.6228 0.8160 0.8740
Cl ×4 at 0.1315 0.9454 0.7315
Volume 173.0 Å³ per formula unit, formation energy -6.76 eV per formula unit

---

CH9Cl2N5
Space group P2_1/c (No. 14), 68 atoms in the conventional cell
Cell: a = 4.541 Å, b = 21.293 Å, c = 6.889 Å, β = 95.06 °
H ×4 at 0.8407 0.9544 0.1211; neighbours 1 N at 1.02 Å
H ×4 at 0.8750 0.5962 0.4272; neighbours 1 N at 1.01 Å
H ×4 at 0.8186 0.8782 0.4849; neighbours 1 N at 1.04 Å
H ×4 at 0.7465 0.9539 0.4096; neighbours 1 N at 1.04 Å
H ×4 at 0.7073 0.7169 0.3212; neighbours 1 N at 1.02 Å
H ×4 at 0.6753 0.3543 0.1706; neighbours 1 N at 1.03 Å
H ×4 at 0.6675 0.2981 0.4463; neighbours 1 N at 1.02 Å
H ×4 at 0.6063 0.1853 0.2756; neighbours 1 N at 1.02 Å
H ×4 at 0.5248 0.5803 0.0569; neighbours 1 N at 1.04 Å
C ×4 at 0.5891 0.8761 0.1146; neighbours 3 N at 1.32–1.37 Å
N ×4 at 0.8084 0.9109 0.0621; neighbours 2 H at 1.01 Å, 1 C at 1.32 Å
N ×4 at 0.6555 0.9109 0.4429; neighbours 3 H at 1.04 Å, 1 N at 1.42 Å
N ×4 at 0.5759 0.6780 0.3189; neighbours 2 H at 1.02 Å, 1 N at 1.40 Å
N ×4 at 0.5363 0.3885 0.2162; neighbours 1 H at 1.03 Å, 1 C at 1.37 Å, 1 N at 1.42 Å
N ×4 at 0.4788 0.8295 0.0052; neighbours 1 H at 1.02 Å, 1 C at 1.32 Å, 1 N at 1.40 Å
Cl ×4 at 0.9501 0.2914 0.0469
Cl ×4 at 0.8126 0.0436 0.2851
Volume 165.9 Å³ per formula unit, formation energy -4.50 eV per formula unit

---

NaH6CN2ClO2
Space group Pmn2_1 (No. 31), 52 atoms in the conventional cell
Cell: a = 17.275 Å, b = 6.442 Å, c = 5.110 Å
Na ×2 at 0.5000 0.0152 0.3105; neighbours 4 O at 2.33–2.40 Å, 2 Cl at 2.84 Å
Na ×2 at 0.5000 0.4922 0.3041; neighbours 4 O at 2.31–2.41 Å, 2 Cl at 2.89 Å
H ×4 at 0.4561 0.7473 0.7386; neighbours 1 O at 0.97 Å
H ×4 at 0.4569 0.2528 0.8371; neighbours 1 O at 0.97 Å
H ×4 at 0.1808 0.5226 0.7611; neighbours 1 N at 1.01 Å
H ×4 at 0.2646 0.6474 0.8736; neighbours 1 N at 1.01 Å
H ×4 at 0.1653 0.9830 0.2945; neighbours 1 N at 1.01 Å
H ×4 at 0.2553 0.8855 0.2021; neighbours 1 N at 1.01 Å
C ×4 at 0.1616 0.7580 0.0156; neighbours 1 O at 1.26 Å, 2 N at 1.34 Å
N ×4 at 0.2064 0.6380 0.8633; neighbours 2 H at 1.01 Å, 1 C at 1.34 Å
N ×4 at 0.1975 0.8938 0.1739; neighbours 2 H at 1.01 Å, 1 C at 1.34 Å
Cl ×4 at 0.3830 0.7619 0.0868; neighbours 2 Na at 2.84–2.89 Å
O ×2 at 0.5000 0.7489 0.6196; neighbours 2 H at 0.97 Å, 2 Na at 2.31–2.33 Å
O ×2 at 0.5000 0.2537 0.9597; neighbours 2 H at 0.97 Å, 2 Na at 2.34–2.36 Å
O ×4 at 0.0891 0.7457 0.0074; neighbours 1 C at 1.26 Å, 2 Na at 2.40 Å
Volume 142.2 Å³ per formula unit, formation energy -11.78 eV per formula unit

---

NaH6CN2ClO2
Space group C2 (No. 5), 52 atoms in the conventional cell
Cell: a = 18.406 Å, b = 5.113 Å, c = 6.441 Å, β = 110.18 °
Na ×4 at 0.9998 0.3127 0.2614; neighbours 4 O at 2.32–2.40 Å, 2 Cl at 2.83–2.90 Å
H ×4 at 0.9569 0.8426 0.4569; neighbours 1 O at 0.97 Å
H ×4 at 0.9562 0.7438 0.9535; neighbours 1 O at 0.97 Å
H ×4 at 0.8346 0.8008 0.1014; neighbours 1 N at 1.01 Å
H ×4 at 0.8193 0.2652 0.5450; neighbours 1 N at 1.01 Å
H ×4 at 0.7645 0.8779 0.6620; neighbours 1 N at 1.01 Å
H ×4 at 0.7554 0.2075 0.8899; neighbours 1 N at 1.01 Å
C ×4 at 0.8384 0.5209 0.3294; neighbours 1 O at 1.26 Å, 2 N at 1.34 Å
N ×4 at 0.8024 0.6800 0.1588; neighbours 2 H at 1.01 Å, 1 C at 1.34 Å
N ×4 at 0.7937 0.3676 0.4046; neighbours 2 H at 1.01 Å, 1 C at 1.34 Å
Cl ×4 at 0.8829 0.0916 0.8926; neighbours 2 Na at 2.83–2.90 Å
O ×2 at 0.5000 0.1247 0.0000; neighbours 2 H at 0.97 Å, 2 Na at 2.32 Å
O ×2 at 0.0000 0.9652 0.5000; neighbours 2 H at 0.97 Å, 2 Na at 2.35 Å
O ×4 at 0.9110 0.5129 0.4131; neighbours 1 C at 1.26 Å, 2 Na at 2.40 Å
Volume 142.2 Å³ per formula unit, formation energy -11.78 eV per formula unit

---

Nb3H12C4NCl9
Space group P-3m1 (No. 164), 58 atoms in the conventional cell
Cell: a = 10.727 Å, c = 8.506 Å
Nb ×6 at 0.9063 0.0937 0.8553; neighbours 5 Cl at 2.42–2.47 Å
H ×6 at 0.5920 0.1839 0.4698; neighbours 1 C at 1.09 Å
H ×6 at 0.4439 0.7220 0.9333; neighbours 1 C at 1.09 Å
H ×12 at 0.5191 0.6470 0.7013; neighbours 1 C at 1.09 Å
C ×6 at 0.8181 0.4090 0.3420; neighbours 3 H at 1.09 Å, 1 N at 1.49 Å
C ×2 at 0.6667 0.3333 0.1081; neighbours 3 H at 1.09 Å, 1 N at 1.49 Å
N ×2 at 0.6667 0.3333 0.2832; neighbours 4 C at 1.49 Å
Cl ×6 at 0.2099 0.1050 0.3275; neighbours 2 Nb at 2.42 Å
Cl ×6 at 0.0000 0.6814 0.0000; neighbours 2 Nb at 2.43 Å
Cl ×6 at 0.7965 0.2035 0.6913; neighbours 1 Nb at 2.47 Å
Volume 423.9 Å³ per formula unit, formation energy -21.11 eV per formula unit

---

NiH44C12N8Cl2O10
Space group P-1 (No. 2), 77 atoms in the conventional cell
Cell: a = 8.852 Å, b = 8.896 Å, c = 9.908 Å, α = 102.65 °, β = 102.03 °, γ = 110.57 °
Ni ×1 at 0.0000 0.0000 0.5000; neighbours 6 O at 2.02–2.09 Å
H ×2 at 0.8722 0.2325 0.5477; neighbours 1 O at 0.99 Å
H ×2 at 0.7394 0.9029 0.2381; neighbours 1 O at 1.00 Å
H ×2 at 0.6378 0.6324 0.2667; neighbours 1 O at 1.01 Å
H ×2 at 0.9302 0.7043 0.3924; neighbours 1 O at 0.98 Å
H ×2 at 0.1442 0.5671 0.0013; neighbours 1 N at 1.02 Å
H ×2 at 0.8564 0.8185 0.6528; neighbours 1 O at 1.01 Å
H ×2 at 0.5643 0.8692 0.0152; neighbours 1 O at 0.97 Å
H ×2 at 0.6666 0.0566 0.1192; neighbours 1 O at 0.98 Å
H ×2 at 0.8940 0.6738 0.8062; neighbours 1 N at 1.01 Å
H ×2 at 0.9037 0.0071 0.7300; neighbours 1 O at 0.96 Å
H ×2 at 0.4727 0.8279 0.3643; neighbours 1 C at 1.09 Å
H ×2 at 0.4717 0.7127 0.4894; neighbours 1 C at 1.09 Å
H ×2 at 0.2122 0.5245 0.4991; neighbours 1 C at 1.09 Å
H ×2 at 0.0185 0.4618 0.3594; neighbours 1 C at 1.09 Å
H ×2 at 0.2198 0.7957 0.2116; neighbours 1 C at 1.10 Å
H ×2 at 0.0215 0.6313 0.1910; neighbours 1 C at 1.09 Å
H ×2 at 0.3643 0.3156 0.2115; neighbours 1 C at 1.09 Å
H ×2 at 0.4346 0.4209 0.4001; neighbours 1 C at 1.09 Å
H ×2 at 0.8952 0.1055 0.0027; neighbours 1 C at 1.08 Å
H ×2 at 0.0997 0.1550 0.9604; neighbours 1 C at 1.09 Å
H ×2 at 0.4341 0.7003 0.1202; neighbours 1 C at 1.09 Å
H ×2 at 0.3702 0.4792 0.0470; neighbours 1 C at 1.09 Å
C ×2 at 0.4120 0.7055 0.3790; neighbours 2 H at 1.09 Å, 2 N at 1.46 Å
C ×2 at 0.1549 0.5005 0.3833; neighbours 2 H at 1.09 Å, 2 N at 1.46 Å
C ×2 at 0.1569 0.6643 0.2106; neighbours 2 H at 1.09 Å, 2 N at 1.46 Å
C ×2 at 0.3569 0.4123 0.2954; neighbours 2 H at 1.09 Å, 2 N at 1.46 Å
C ×2 at 0.9983 0.0709 0.9895; neighbours 2 H at 1.08 Å, 1 C at 1.33 Å
C ×2 at 0.3589 0.5768 0.1272; neighbours 2 H at 1.09 Å, 2 N at 1.46 Å
N ×2 at 0.2317 0.6631 0.3564; neighbours 3 C at 1.46–1.48 Å
N ×2 at 0.4333 0.5765 0.2734; neighbours 3 C at 1.46 Å
N ×2 at 0.1814 0.3611 0.2976; neighbours 1 H at 1.01 Å, 2 C at 1.46 Å
N ×2 at 0.1790 0.5450 0.0971; neighbours 1 H at 1.02 Å, 2 C at 1.46 Å
Cl ×2 at 0.6787 0.3043 0.1733
O ×2 at 0.7745 0.8682 0.3251; neighbours 1 H at 1.00 Å, 1 O at 1.45 Å, 1 Ni at 2.09 Å
O ×2 at 0.0293 0.7816 0.4759; neighbours 2 H at 0.98 Å, 1 Ni at 2.02 Å
O ×2 at 0.2483 0.3039 0.7435; neighbours 1 H at 1.01 Å, 1 O at 1.45 Å
O ×2 at 0.6678 0.9442 0.0954; neighbours 2 H at 0.97 Å
O ×2 at 0.8607 0.9263 0.6338; neighbours 2 H at 0.96–1.01 Å, 1 Ni at 2.05 Å
Volume 677.2 Å³ per formula unit, formation energy -30.15 eV per formula unit


Mixtures of solids and their lowest-energy products at 0 K

CCl3 + CdCl2: no products of lower energy found
SnS2 + ZnS: no products of lower energy found


Crystal structures of C3NClO (±4 kJ/mol)

A) Pnma, 95.3 Å³ per formula unit, energy above the lowest 189.1 kJ/mol
   C: 0 to 1 O at 1.18 Å, 2 C at 1.45–1.58 Å, 0 to 1 N at 1.42 Å
   N: 2 C at 1.42 Å, 1 Cl at 1.86 Å
   Cl: 1 N at 1.86 Å
   O: 1 C at 1.18 Å

B) P1, 134.7 Å³ per formula unit, energy above the lowest 0.0 kJ/mol
   C: 0 to 1 O at 1.13 Å, 0 to 1 N at 1.19–1.35 Å, 0 to 1 Cl at 1.70 Å
   N: 2 C at 1.19–1.35 Å
   Cl: 1 C at 1.70 Å
   O: 1 C at 1.13 Å


Mixtures of solids and their lowest-energy products at 0 K

3 CCl4 + 9 MoCl4 ⟶ 2 C + CCl3 + 9 MoCl5   -107 ± 80 kJ/mol
Sc2Se3 + 2 Gd ⟶ Sc + 2 GdSe + ScSe   -189 ± 30 kJ/mol
SrO + Pm2O3: no products of lower energy found
ReF7 + PuF4: no products of lower energy found


Crystal structures of Li4FeC6ClO21 (±5 kcal/mol)

a) P1, 421.4 Å³ per formula unit, energy above the lowest 68.3 kcal/mol; a = 9.300 Å, b = 9.302 Å, c = 22.582 Å, α = 89.2 °, β = 84.6 °, γ = 60.2 °
   Li: 4 to 6 O at 1.86–2.42 Å, 0 to 1 Cl at 2.70 Å
   Fe: 6 O at 1.95–2.11 Å
   C: 2 O at 1.22–1.29 Å, 1 C at 1.53–1.56 Å
   Cl: 3 O at 1.47–1.50 Å, 0 to 1 Li at 2.70 Å
   O: 0 to 1 C at 1.22–1.29 Å, 0 to 1 Fe at 1.95–2.11 Å, 0 to 2 Li at 1.86–2.42 Å, 0 to 1 Cl at 1.47–1.50 Å, 0 to 2 O at 1.20–1.28 Å
b) P1, 435.8 Å³ per formula unit, energy above the lowest 0.0 kcal/mol; a = 9.347 Å, b = 9.352 Å, c = 23.046 Å, α = 85.5 °, β = 87.1 °, γ = 60.2 °
   Li: 3 to 6 O at 1.84–2.41 Å, 0 to 1 Cl at 2.70 Å
   Fe: 6 O at 1.97–2.08 Å
   C: 2 O at 1.22–1.28 Å, 1 C at 1.54 Å
   Cl: 3 O at 1.47–1.51 Å, 0 to 1 Li at 2.70 Å
   O: 0 to 1 C at 1.22–1.28 Å, 0 to 1 Fe at 1.97–2.08 Å, 0 to 3 Li at 1.84–2.41 Å, 0 to 1 O at 1.20 Å, 0 to 1 Cl at 1.47–1.51 Å


Mixtures of solids and their lowest-energy products at 0 K

CCl4 + 2 Mg → C + 2 MgCl2
Formation energies (kJ/mol): CCl4 -141.65; Mg 0.00; C 0.00; MgCl2 -643.56.
ΔE = 1×(0.00) + 2×(-643.56) − 1×(-141.65) − 2×(0.00) ≈ -1145 ± 13 kJ/mol

SnI2 + MnI2: no products of lower energy found

Tb2S3 + Ho2S3: no products of lower energy found

DyCl3 + 3 Cs → Dy + 3 CsCl
Formation energies (kJ/mol): DyCl3 -1013; Cs 0; Dy 0; CsCl -444.
ΔE = 1×(0) + 3×(-444) − 1×(-1013) − 3×(0) = -319 ± 13 kJ/mol


Crystal structures of CN4Cl (±7 meV/atom)

1) P2_1, 118.9 Å³ per formula unit, relative energy 0 meV/atom; a = 6.204 Å, b = 11.971 Å, c = 6.671 Å, β = 106.3 °
   C: 2 N at 1.17–1.32 Å
   N: 0 to 1 N at 1.10 Å, 0 to 1 C at 1.17–1.32 Å, 0 to 1 Cl at 1.67 Å
   Cl: 1 N at 1.67 Å

2) P1, 128.4 Å³ per formula unit, relative energy 109 meV/atom; a = 6.392 Å, b = 6.704 Å, c = 12.500 Å, α = 90.0 °, β = 89.9 °, γ = 73.5 °
   C: 2 N at 1.23 Å
   N: 0 to 1 N at 1.10 Å, 0 to 1 C at 1.23 Å
   Cl: 1 Cl at 2.00 Å


Mixtures of solids and their lowest-energy products at 0 K

CCl4 + LiCl: no products of lower energy found

Al2S3 + HfS2: no products of lower energy found

3 TcCl4 + 4 Pm ⟶ 3 Tc + 4 PmCl3
Formation energies (kcal/mol): TcCl4 -93; Pm 0; Tc 0; PmCl3 -232.
ΔE = 3×(0) + 4×(-232) − 3×(-93) − 4×(0) = -649 ± 9 kcal/mol

BiI3 + CaI2: no products of lower energy found

3 YbBr3 + Ce ⟶ CeBr3 + 3 YbBr2
Formation energies (kcal/mol): YbBr3 -180; Ce 0; CeBr3 -207; YbBr2 -155.
ΔE = 1×(-207) + 3×(-155) − 3×(-180) − 1×(0) = -132 ± 6 kcal/mol

3 WTe2 + 4 Ce ⟶ 3 W + 2 Ce2Te3
Formation energies (kcal/mol): WTe2 -11; Ce 0; W 0; Ce2Te3 -204.
ΔE = 3×(0) + 2×(-204) − 3×(-11) − 4×(0) = -375 ± 11 kcal/mol

HfO2 + ThO2: no products of lower energy found

LuCl3 + Hg: no products of lower energy found

2 PuF4 + Mn ⟶ MnF2 + 2 PuF3
Formation energies (kcal/mol): PuF4 -438; Mn 0; MnF2 -207; PuF3 -379.
ΔE = 1×(-207) + 2×(-379) − 2×(-438) − 1×(0) = -89 ± 5 kcal/mol

La2Te3 + 3 Ca ⟶ 2 La + 3 CaTe
Formation energies (kcal/mol): La2Te3 -210.9; Ca 0.0; La 0.0; CaTe -87.4.
ΔE = 2×(0.0) + 3×(-87.4) − 1×(-210.9) − 3×(0.0) ≈ -51 ± 7 kcal/mol


CCl4 + IrCl3: no products of lower energy found
MgBr2 + HoBr3: no products of lower energy found
NiSe + Ho2Se3: no products of lower energy found
3 ZrCl4 + 4 Pm = 3 PmCl2 + PmCl3 + 3 ZrCl   -10.20 ± 0.4 eV
SmBr3 + W: no products of lower energy found
SiCl4 + EuCl3: no products of lower energy found
Gd2Te3 + Mn: no products of lower energy found
TiCl4 + 2 Mg = Ti + 2 MgCl2   -4.76 ± 0.14 eV
PdI2 + HgI2: no products of lower energy found
LaCl3 + LuCl3: no products of lower energy found